Crystal structures (computed, ±1.2 kcal/mol per atom)

Tb5Sb3
Space group P6_3/mcm (No. 193), 16 atoms in the conventional cell
Cell: a = 8.925 Å, c = 6.262 Å
Tb ×6 at 0.0000 0.7533 0.7500
Tb ×4 at 0.3333 0.6667 0.5000
Sb ×6 at 0.3891 0.0000 0.7500
Volume 216.0 Å³ per formula unit, formation energy -207 kcal/mol

Tb2ZnSb4
Space group P-4m2 (No. 115), 7 atoms in the conventional cell
Cell: a = 4.244 Å, c = 9.943 Å
Tb ×2 at 0.0000 0.5000 0.7541
Zn ×1 at 0.0000 0.0000 0.5000
Sb ×2 at 0.0000 0.5000 0.3413
Sb ×1 at 0.0000 0.0000 0.0000
Sb ×1 at 0.5000 0.5000 0.0000
Volume 179.1 Å³ per formula unit, formation energy -133 kcal/mol